# Crystal structure (calculated, ±0.03 eV per atom)

Cu3TbSe3
Space group R-3 (No. 148), 42 atoms in the conventional cell
Cell: a = 6.957 Å, c = 19.653 Å
Tb ×6 at 0.3333 0.6667 0.8330; neighbours 6 Se at 2.85 Å
Cu ×18 at 0.0162 0.6846 0.9583; neighbours 4 Se at 2.43–2.50 Å
Se ×18 at 0.6679 0.0107 0.7518; neighbours 4 Cu at 2.43–2.50 Å, 2 Tb at 2.85 Å
Volume 137.3 Å³ per formula unit, formation energy -6.71 eV per formula unit

* * *

# Crystal structures (±0.03 eV/atom)

### CuTeSe
Space group P2_13 (No. 198), 12 atoms in the conventional cell
Cell: a = 6.325 Å
Cu ×4 at 0.0128 0.9872 0.4872; neighbours 3 Se at 2.58 Å, 3 Te at 2.71 Å
Te ×4 at 0.3810 0.6190 0.1190; neighbours 1 Se at 2.54 Å, 3 Cu at 2.71 Å
Se ×4 at 0.6128 0.3872 0.8872; neighbours 1 Te at 2.54 Å, 3 Cu at 2.58 Å
Volume 63.3 Å³ per formula unit, formation energy −0.123 eV/atom

---

### Cu3VTe2Se2
Space group Cmm2 (No. 35), 16 atoms in the conventional cell
Cell: a = 7.953 Å, b = 8.188 Å, c = 5.687 Å
V ×2 at 0.0000 0.5000 0.9966; neighbours 2 Se at 2.36 Å, 2 Te at 2.57 Å
Cu ×4 at 0.2500 0.7500 0.9877; neighbours 2 Se at 2.39 Å, 2 Te at 2.56 Å
Cu ×2 at 0.0000 0.5000 0.5049; neighbours 2 Se at 2.40 Å, 2 Te at 2.54 Å
Te ×4 at 0.2351 0.0000 0.2557; neighbours 3 Cu at 2.54–2.56 Å, 1 V at 2.57 Å
Se ×4 at 0.0000 0.7351 0.7559; neighbours 1 V at 2.36 Å, 3 Cu at 2.39 Å
Volume 185.2 Å³ per formula unit, formation energy −0.434 eV/atom